## Crystal structures (computed, machine-learned potential, ±5 kJ/mol per atom)

EuGa3B4O12
Space group R32 (No. 155), 60 atoms in the conventional cell
Cell: a = 9.446 Å, c = 7.436 Å
Eu ×3; neighbours 12 O at 2.35–3.12 Å
Ga ×9; neighbours 6 O at 1.92–2.00 Å
B ×9; neighbours 3 O at 1.37 Å
B ×3; neighbours 3 O at 1.38 Å
O ×18; neighbours 1 B at 1.37 Å, 1 Ga at 1.92 Å, 1 Eu at 2.35 Å
O ×9; neighbours 1 B at 1.38 Å, 2 Ga at 1.98 Å
O ×9; neighbours 1 B at 1.38 Å, 2 Ga at 2.00 Å, 2 Eu at 3.12 Å
Volume 191.5 Å³ per formula unit, formation energy −5186 kJ/mol

Re3Al2B
Space group Fd-3m (No. 227), 96 atoms in the conventional cell
Cell: a = 10.657 Å
Al ×32; neighbours 3 B at 2.32 Å, 6 Re at 2.49–2.70 Å, 3 Al at 2.58 Å
Re ×48; neighbours 4 Al at 2.49–2.70 Å, 2 B at 2.72 Å, 8 Re at 2.81–2.89 Å
B ×16; neighbours 6 Al at 2.32 Å, 6 Re at 2.72 Å
Volume 75.6 Å³ per formula unit, formation energy 164 kJ/mol


## Crystal structures (±0.7 kcal/mol per atom)

MgMo2O4
Space group C2/m (No. 12), 28 atoms in the conventional cell
Cell: a = 14.475 Å, b = 2.802 Å, c = 10.115 Å, β = 133.38 °
Mg ×4 at 0.6516 0.0000 0.6367; neighbours 5 O at 1.97–2.00 Å
Mo ×4 at 0.3425 0.0000 0.6533; neighbours 6 O at 2.00–2.19 Å, 4 Mo at 2.71–2.80 Å
Mo ×4 at 0.3298 0.5000 0.0028; neighbours 6 O at 2.02–2.18 Å, 4 Mo at 2.67–2.80 Å
O ×4 at 0.1602 0.0000 0.1986; neighbours 1 Mg at 1.99 Å, 3 Mo at 2.07–2.14 Å
O ×4 at 0.5330 0.0000 0.8428; neighbours 3 Mo at 2.00–2.02 Å
O ×4 at 0.3631 0.5000 0.5132; neighbours 2 Mg at 1.97 Å, 3 Mo at 2.15–2.19 Å
O ×4 at 0.6796 0.5000 0.8017; neighbours 2 Mg at 2.00 Å, 3 Mo at 2.07–2.18 Å
Volume 74.5 Å³ per formula unit, formation energy −326 kcal/mol

---

BaO4
Space group P2_1/c (No. 14), 20 atoms in the conventional cell
Cell: a = 5.321 Å, b = 8.207 Å, c = 7.971 Å, β = 99.05 °
Ba ×4 at 0.6576 0.4428 0.7872; neighbours 12 O at 2.69–3.64 Å
O ×4 at 0.1508 0.5291 0.8416; neighbours 1 O at 1.34 Å, 3 Ba at 2.69–2.98 Å
O ×4 at 0.5645 0.7392 0.9659; neighbours 1 O at 1.34 Å, 4 Ba at 2.74–3.64 Å
O ×4 at 0.4075 0.8334 0.0387; neighbours 1 O at 1.34 Å, 3 Ba at 2.71–2.87 Å
O ×4 at 0.9675 0.1636 0.7242; neighbours 1 O at 1.34 Å, 2 Ba at 2.71–2.91 Å
Volume 85.9 Å³ per formula unit, formation energy −139 kcal/mol

---

Na5TbO6
Space group C2/c (No. 15), 48 atoms in the conventional cell
Cell: a = 5.922 Å, b = 10.172 Å, c = 10.710 Å, β = 100.74 °
Na ×4 at 0.5000 0.0819 0.2500; neighbours 6 O at 2.35–2.40 Å
Na ×4 at 0.5000 0.7510 0.2500; neighbours 6 O at 2.41–2.45 Å
Na ×4 at 0.7500 0.2500 0.5000; neighbours 6 O at 2.34–2.56 Å
Na ×8 at 0.2830 0.9050 0.0012; neighbours 6 O at 2.35–2.57 Å
Tb ×4 at 0.5000 0.3997 0.2500; neighbours 6 O at 2.06–2.30 Å
O ×8 at 0.6111 0.2633 0.1321; neighbours 1 Tb at 2.06 Å, 5 Na at 2.34–2.41 Å
O ×8 at 0.3265 0.9235 0.3609; neighbours 1 Tb at 2.09 Å, 5 Na at 2.35–2.51 Å
O ×8 at 0.1201 0.9329 0.6342; neighbours 1 Tb at 2.30 Å, 5 Na at 2.36–2.57 Å
Volume 158.5 Å³ per formula unit, formation energy −460 kcal/mol